# Relaxed crystal structures (calculated, machine-learned potential, ±0.05 eV/atom)

### GdGa3
Space group P6_3/mmc (No. 194), 8 atoms in the conventional cell
Cell: a = 6.270 Å, c = 4.503 Å
Gd ×2 at 0.3333 0.6667 0.7500; neighbours 12 Ga at 3.03–3.14 Å, 8 Gd at 4.26–4.50 Å
Ga ×6 at 0.1470 0.2939 0.2500; neighbours 6 Ga at 2.76 Å, 4 Gd at 3.03–3.14 Å
Volume 76.7 Å³ per formula unit, formation energy -0.632 eV/atom
Same arrangement of atoms: PrGa3, PmZn3, TmGa3

---

### ZrSe2Cl12
Space group Fdd2 (No. 43), 120 atoms in the conventional cell
Cell: a = 11.484 Å, b = 12.648 Å, c = 21.581 Å
Zr ×8 at 0.2500 0.7500 0.6246; neighbours 6 Cl at 2.45 Å
Se ×16 at 0.4909 0.7807 0.9562; neighbours 3 Cl at 2.15 Å
Cl ×16 at 0.8773 0.3307 0.5464; neighbours 1 Zr at 2.45 Å
Cl ×16 at 0.6135 0.1644 0.8798; neighbours 1 Se at 2.15 Å
Cl ×16 at 0.8690 0.8459 0.7037; neighbours 1 Se at 2.15 Å
Cl ×16 at 0.1231 0.9201 0.9558; neighbours 1 Zr at 2.47 Å
Cl ×16 at 0.3786 0.3389 0.8728; neighbours 1 Zr at 2.47 Å
Cl ×16 at 0.1171 0.1569 0.5293; neighbours 1 Se at 2.16 Å
Volume 391.8 Å³ per formula unit, formation energy -0.968 eV/atom

---

### MgCd6MnO8
Space group Fm-3m (No. 225), 64 atoms in the conventional cell
Cell: a = 9.215 Å
Mg ×4 at 0.0000 0.0000 0.0000; neighbours 6 O at 2.27 Å
Mn ×4 at 0.5000 0.5000 0.5000; neighbours 6 O at 2.34 Å
Cd ×24 at 0.0000 0.7500 0.2500; neighbours 6 O at 2.30 Å
O ×24 at 0.7542 0.0000 0.0000; neighbours 1 Mg at 2.27 Å, 4 Cd at 2.30 Å, 1 Mn at 2.34 Å
O ×8 at 0.7500 0.2500 0.2500; neighbours 6 Cd at 2.30 Å
Volume 195.7 Å³ per formula unit, formation energy -1.584 eV/atom

---

# Relaxed crystal structure

### Gd2CoAl4Ge2
Space group I4/mmm (No. 139), 18 atoms in the conventional cell
Cell: a = 4.125 Å, c = 19.507 Å
Gd ×4 at 0.5000 0.5000 0.3156; neighbours 5 Ge at 2.95–3.00 Å, 4 Al at 3.11 Å, 1 Co at 3.60 Å, 8 Gd at 3.88–4.13 Å
Al ×8 at 0.5000 0.0000 0.4346; neighbours 2 Co at 2.43 Å, 5 Al at 2.55–2.92 Å, 2 Ge at 2.79 Å, 2 Gd at 3.11 Å
Co ×2 at 0.0000 0.0000 0.0000; neighbours 8 Al at 2.43 Å, 2 Gd at 3.60 Å
Ge ×4 at 0.5000 0.5000 0.1619; neighbours 4 Al at 2.79 Å, 5 Gd at 2.95–3.00 Å
Volume 166.0 Å³ per formula unit, formation energy -0.699 eV/atom
Same arrangement of atoms: Tb2NiAl4Ge2, Er2NiAl4Ge2, Er2CoAl4Ge2

---

# Relaxed crystal structures (±5 kJ/mol per atom)

GdNiGe3
Space group Cmmm (No. 65), 20 atoms in the conventional cell
Cell: a = 4.065 Å, b = 21.490 Å, c = 4.077 Å
Gd ×4; neighbours 10 Ge at 3.06–3.20 Å, 4 Ni at 3.14 Å, 6 Gd at 4.05–4.08 Å
Ni ×4; neighbours 5 Ge at 2.29–2.34 Å, 4 Gd at 3.14 Å
Ge ×4; neighbours 1 Ni at 2.29 Å, 2 Ge at 2.49 Å, 6 Gd at 3.06–3.20 Å
Ge ×4; neighbours 2 Ni at 2.34 Å, 5 Ge at 2.45–2.88 Å, 2 Gd at 3.14 Å
Ge ×4; neighbours 2 Ni at 2.33 Å, 5 Ge at 2.45–2.88 Å, 2 Gd at 3.14 Å
Volume 89.0 Å³ per formula unit, formation energy -317 kJ/mol

---

NbWRe2
Space group Fm-3m (No. 225), 16 atoms in the conventional cell
Cell: a = 6.299 Å
Nb ×4; neighbours 8 Re at 2.73 Å, 6 W at 3.15 Å
Re ×8; neighbours 4 Nb at 2.73 Å, 4 W at 2.73 Å, 6 Re at 3.15 Å
W ×4; neighbours 8 Re at 2.73 Å, 6 Nb at 3.15 Å
Volume 62.5 Å³ per formula unit, formation energy -48 kJ/mol

---

LiInMo6Se6
Space group P-6 (No. 174), 14 atoms in the conventional cell
Cell: a = 8.548 Å, c = 4.488 Å
Li ×1
In ×1; neighbours 9 Se at 3.21–3.42 Å
Mo ×3; neighbours 4 Se at 2.59–2.69 Å, 6 Mo at 2.65–2.72 Å
Mo ×3; neighbours 4 Se at 2.60–2.69 Å, 6 Mo at 2.65–2.72 Å
Se ×3; neighbours 4 Mo at 2.59–2.69 Å, 2 In at 3.21 Å
Se ×3; neighbours 4 Mo at 2.60–2.69 Å, 1 In at 3.42 Å
Volume 284.0 Å³ per formula unit, formation energy -765 kJ/mol

---

MgFe2O4
Space group R3m (No. 160), 42 atoms in the conventional cell
Cell: a = 5.919 Å, c = 14.511 Å
Mg ×3; neighbours 4 O at 1.95–1.97 Å
Mg ×3; neighbours 6 O at 2.04–2.08 Å
Fe ×3; neighbours 4 O at 1.90–1.93 Å
Fe ×9; neighbours 6 O at 1.97–2.07 Å
O ×9; neighbours 3 Fe at 1.90–2.05 Å, 1 Mg at 2.08 Å
O ×3; neighbours 4 Fe at 1.93–2.07 Å
O ×3; neighbours 1 Mg at 1.97 Å, 3 Fe at 2.01 Å
O ×9; neighbours 2 Mg at 1.95–2.04 Å, 2 Fe at 1.97 Å
Volume 73.4 Å³ per formula unit, formation energy -1427 kJ/mol

---

SmPd2Si
Space group Pnma (No. 62), 16 atoms in the conventional cell
Cell: a = 7.466 Å, b = 6.851 Å, c = 5.525 Å
Sm ×4; neighbours 10 Pd at 2.96–3.48 Å, 5 Si at 2.98–3.68 Å, 4 Sm at 3.80–3.92 Å
Si ×4; neighbours 6 Pd at 2.48–2.62 Å, 5 Sm at 2.98–3.68 Å
Pd ×8; neighbours 3 Si at 2.48–2.62 Å, 4 Pd at 2.71–3.07 Å, 5 Sm at 2.96–3.48 Å
Volume 70.7 Å³ per formula unit, formation energy -379 kJ/mol

---

Er6Mn4Al43
Space group P6_3/mcm (No. 193), 106 atoms in the conventional cell
Cell: a = 10.809 Å, c = 17.478 Å
Er ×12; neighbours 15 Al at 3.03–3.40 Å, 1 Er at 3.41 Å, 1 Mn at 3.45 Å
Mn ×2; neighbours 12 Al at 2.63–2.77 Å
Mn ×6; neighbours 10 Al at 2.52–2.65 Å, 2 Er at 3.45 Å
Al ×12; neighbours 1 Mn at 2.61 Å, 7 Al at 2.72–2.79 Å, 2 Er at 3.03 Å
Al ×12; neighbours 2 Mn at 2.63–2.65 Å, 9 Al at 2.68–2.90 Å, 1 Er at 3.40 Å
Al ×12; neighbours 6 Al at 2.70–2.80 Å, 4 Er at 3.04–3.35 Å
Al ×6; neighbours 2 Mn at 2.52 Å, 10 Al at 2.71–2.85 Å
Al ×8; neighbours 9 Al at 2.69–2.79 Å, 3 Er at 3.19 Å
Al ×12; neighbours 9 Al at 2.70–2.92 Å, 1 Mn at 2.77 Å, 2 Er at 3.20–3.24 Å
Al ×24; neighbours 1 Mn at 2.65 Å, 8 Al at 2.68–2.98 Å, 2 Er at 3.05–3.25 Å
Volume 884.2 Å³ per formula unit, formation energy -1452 kJ/mol

---

CrP2O7
Space group P2_1/c (No. 14), 40 atoms in the conventional cell
Cell: a = 6.828 Å, b = 7.940 Å, c = 8.844 Å, β = 114.13 °
Cr ×4; neighbours 6 O at 1.80–2.04 Å
P ×4; neighbours 4 O at 1.45–1.59 Å
P ×4; neighbours 4 O at 1.50–1.58 Å
O ×4; neighbours 2 P at 1.58 Å
O ×4; neighbours 1 P at 1.45 Å
O ×4; neighbours 1 P at 1.50 Å, 1 Cr at 1.91 Å
O ×4; neighbours 1 P at 1.57 Å, 2 Cr at 2.03 Å
O ×4; neighbours 1 P at 1.50 Å, 1 Cr at 1.90 Å
O ×4; neighbours 1 P at 1.54 Å, 1 Cr at 1.80 Å
O ×4; neighbours 1 P at 1.56 Å, 1 Cr at 1.80 Å
Volume 109.4 Å³ per formula unit, formation energy -2102 kJ/mol

---

NaV2P3O12
Space group P2_1/c (No. 14), 72 atoms in the conventional cell
Cell: a = 8.390 Å, b = 8.724 Å, c = 13.954 Å, β = 124.63 °
Na ×4; neighbours 8 O at 2.21–2.95 Å
V ×4; neighbours 6 O at 1.80–2.02 Å
V ×4; neighbours 6 O at 1.80–1.99 Å
P ×4; neighbours 4 O at 1.50–1.58 Å
P ×4; neighbours 4 O at 1.52–1.56 Å
P ×4; neighbours 4 O at 1.51–1.55 Å
O ×4; neighbours 1 P at 1.50 Å, 1 V at 1.89 Å
O ×4; neighbours 1 P at 1.53 Å, 1 V at 2.02 Å, 1 Na at 2.58 Å
O ×4; neighbours 1 P at 1.52 Å, 1 V at 1.95 Å, 1 Na at 2.31 Å
O ×4; neighbours 1 P at 1.58 Å, 1 V at 1.80 Å
O ×4; neighbours 1 P at 1.51 Å, 1 V at 1.89 Å, 1 Na at 2.88 Å
O ×4; neighbours 1 P at 1.53 Å, 1 V at 1.95 Å, 1 Na at 2.47 Å
O ×4; neighbours 1 P at 1.56 Å, 1 V at 1.80 Å
O ×4; neighbours 1 P at 1.55 Å, 1 V at 1.84 Å, 1 Na at 2.33 Å
O ×4; neighbours 1 P at 1.51 Å, 1 V at 1.99 Å, 1 Na at 2.21 Å
O ×4; neighbours 1 P at 1.51 Å, 1 V at 1.95 Å, 1 Na at 2.95 Å
O ×4; neighbours 1 P at 1.53 Å, 1 V at 1.95 Å, 1 Na at 2.39 Å
O ×4; neighbours 1 P at 1.52 Å, 1 V at 1.90 Å
Volume 210.1 Å³ per formula unit, formation energy -4300 kJ/mol

---

# Relaxed crystal structure

### LiGdGe
Space group P-62m (No. 189), 9 atoms in the conventional cell
Cell: a = 7.098 Å, c = 4.265 Å
Li ×3 at 0.2328 0.0000 0.5000; neighbours 4 Ge at 2.70–2.79 Å, 2 Li at 2.86 Å, 6 Gd at 3.25–3.36 Å
Gd ×3 at 0.0000 0.5778 0.0000; neighbours 5 Ge at 3.00 Å, 6 Li at 3.25–3.36 Å, 6 Gd at 3.68–4.26 Å
Ge ×2 at 0.3333 0.6667 0.5000; neighbours 3 Li at 2.79 Å, 6 Gd at 3.01 Å
Ge ×1 at 0.0000 0.0000 0.0000; neighbours 6 Li at 2.70 Å, 3 Gd at 3.00 Å
Volume 62.0 Å³ per formula unit, formation energy -222 kJ/mol
Same arrangement of atoms: ScCuSi, ErCuAl, YAgPb, SmCdGa

---

# Relaxed crystal structures (±1.2 kcal/mol per atom)

GdPd2Ge2
Space group I4/mmm (No. 139), 10 atoms in the conventional cell
Cell: a = 4.204 Å, c = 10.128 Å
Gd ×2 at 0.0000 0.0000 0.0000; neighbours 10 Ge at 3.21–3.85 Å, 8 Pd at 3.29 Å, 4 Gd at 4.20 Å
Ge ×4 at 0.0000 0.0000 0.6196; neighbours 1 Ge at 2.42 Å, 4 Pd at 2.48 Å, 5 Gd at 3.21–3.85 Å
Pd ×4 at 0.0000 0.5000 0.7500; neighbours 4 Ge at 2.48 Å, 4 Pd at 2.97 Å, 4 Gd at 3.29 Å
Volume 89.5 Å³ per formula unit, formation energy -103 kcal/mol

GdPtGe
Space group Pnma (No. 62), 12 atoms in the conventional cell
Cell: a = 7.036 Å, b = 4.360 Å, c = 7.541 Å
Gd ×4 at 0.4964 0.2500 0.7038; neighbours 6 Pt at 2.99–3.22 Å, 6 Ge at 3.01–3.20 Å, 6 Gd at 3.59–4.36 Å
Ge ×4 at 0.8117 0.2500 0.4125; neighbours 4 Pt at 2.54–2.76 Å, 6 Gd at 3.01–3.20 Å
Pt ×4 at 0.2040 0.2500 0.4155; neighbours 4 Ge at 2.54–2.76 Å, 6 Gd at 2.99–3.22 Å
Volume 57.8 Å³ per formula unit, formation energy -81 kcal/mol

GdRh6Ge4
Space group P-6m2 (No. 187), 11 atoms in the conventional cell
Cell: a = 7.112 Å, c = 3.805 Å
Gd ×1 at 0.6667 0.3333 0.5000; neighbours 6 Ge at 3.09 Å, 12 Rh at 3.11–3.58 Å, 2 Gd at 3.81 Å
Ge ×1 at 0.0000 0.0000 0.5000; neighbours 9 Rh at 2.46–2.52 Å
Ge ×3 at 0.4695 0.9390 0.0000; neighbours 6 Rh at 2.44–2.52 Å, 2 Gd at 3.09 Å
Rh ×3 at 0.2001 0.4002 0.5000; neighbours 5 Ge at 2.46–2.52 Å, 6 Rh at 2.84–2.89 Å, 2 Gd at 3.58 Å
Rh ×3 at 0.8660 0.7320 0.0000; neighbours 4 Ge at 2.44–2.52 Å, 6 Rh at 2.86–2.89 Å, 2 Gd at 3.11 Å
Volume 166.7 Å³ per formula unit, formation energy -203 kcal/mol

Gd3Ru4Ge13
Space group Pm-3n (No. 223), 40 atoms in the conventional cell
Cell: a = 8.959 Å
Gd ×6 at 0.5000 0.0000 0.2500; neighbours 12 Ge at 3.16–3.19 Å, 4 Ru at 3.17 Å, 2 Gd at 4.48 Å
Ge ×2 at 0.0000 0.0000 0.0000
Ge ×24 at 0.2988 0.8531 0.0000; neighbours 2 Ru at 2.46 Å, 1 Ge at 2.63 Å, 3 Gd at 3.16–3.19 Å
Ru ×8 at 0.2500 0.7500 0.2500; neighbours 6 Ge at 2.46 Å, 3 Gd at 3.17 Å
Volume 359.6 Å³ per formula unit, formation energy -218 kcal/mol

Gd4Ge3S12
Space group R3c (No. 161), 114 atoms in the conventional cell
Cell: a = 19.002 Å, c = 7.770 Å
Gd ×6 at 0.6667 0.3333 0.8301; neighbours 9 S at 2.80–3.32 Å
Gd ×18 at 0.0990 0.4389 0.3766; neighbours 9 S at 2.78–3.59 Å
Ge ×18 at 0.1464 0.6789 0.3246; neighbours 4 S at 2.19–2.24 Å
S ×18 at 0.9553 0.4410 0.3226; neighbours 1 Ge at 2.19 Å, 3 Gd at 2.78–3.58 Å
S ×18 at 0.9415 0.0644 0.7468; neighbours 1 Ge at 2.24 Å, 3 Gd at 2.80–2.84 Å
S ×18 at 0.1321 0.5775 0.1636; neighbours 1 Ge at 2.20 Å, 3 Gd at 2.90–3.32 Å
S ×18 at 0.9429 0.3387 0.6945; neighbours 1 Ge at 2.20 Å, 3 Gd at 2.79–3.59 Å
Volume 404.9 Å³ per formula unit, formation energy -644 kcal/mol

GdScGe
Space group I4/mmm (No. 139), 12 atoms in the conventional cell
Cell: a = 4.231 Å, c = 15.597 Å
Gd ×4 at 0.0000 0.0000 0.6777; neighbours 5 Ge at 3.07–3.10 Å, 4 Sc at 3.49 Å, 8 Gd at 3.75–4.23 Å
Sc ×4 at 0.5000 0.0000 0.5000; neighbours 4 Ge at 2.88 Å, 8 Sc at 2.99–4.23 Å, 4 Gd at 3.49 Å
Ge ×4 at 0.5000 0.5000 0.6257; neighbours 4 Sc at 2.88 Å, 5 Gd at 3.07–3.10 Å
Volume 69.8 Å³ per formula unit, formation energy -57 kcal/mol

GdSnGe
Space group Cmcm (No. 63), 12 atoms in the conventional cell
Cell: a = 4.248 Å, b = 16.469 Å, c = 4.031 Å
Gd ×4 at 0.0000 0.0955 0.7500; neighbours 6 Ge at 3.02–3.22 Å, 4 Sn at 3.24–3.33 Å, 6 Gd at 3.74–4.25 Å
Sn ×4 at 0.5000 0.2438 0.7500; neighbours 4 Sn at 2.94 Å, 4 Gd at 3.24–3.33 Å
Ge ×4 at 0.0000 0.4488 0.7500; neighbours 2 Ge at 2.63 Å, 6 Gd at 3.02–3.22 Å
Volume 70.5 Å³ per formula unit, formation energy -51 kcal/mol

GdTiGe
Space group I4/mmm (No. 139), 12 atoms in the conventional cell
Cell: a = 4.049 Å, c = 15.482 Å
Gd ×4 at 0.5000 0.5000 0.1757; neighbours 5 Ge at 2.99–3.16 Å, 4 Ti at 3.39 Å, 8 Gd at 3.67–4.05 Å
Ti ×4 at 0.0000 0.5000 0.0000; neighbours 4 Ge at 2.75 Å, 4 Ti at 2.86 Å, 4 Gd at 3.39 Å
Ge ×4 at 0.0000 0.0000 0.1200; neighbours 4 Ti at 2.75 Å, 5 Gd at 2.99–3.16 Å
Volume 63.4 Å³ per formula unit, formation energy -51 kcal/mol

---

# Crystal structures of GdAlGe (±1.9 kJ/mol)

1) I4_1md, 62.6 Å³ per formula unit, relative energy 3.6 kJ/mol
   Gd: 6 Ge at 3.16–3.22 Å, 6 Al at 3.18 Å, 8 Gd at 4.15–4.19 Å
   Al: 3 Ge at 2.40 Å, 6 Gd at 3.18 Å
   Ge: 3 Al at 2.40 Å, 6 Gd at 3.16–3.22 Å
2) Cmcm, 61.3 Å³ per formula unit, relative energy 0.0 kJ/mol
   Gd: 5 Ge at 2.95–3.09 Å, 6 Al at 3.18–3.57 Å, 6 Gd at 3.75–4.03 Å
   Al: 4 Ge at 2.71 Å, 2 Al at 2.89 Å, 6 Gd at 3.18–3.57 Å
   Ge: 4 Al at 2.71 Å, 5 Gd at 2.95–3.09 Å

---

# Gd hydrides (±0.05 eV per atom of the compound)

- GdH2: H per Gd 2.00, formation energy per Gd -2.16 eV, formation energy per H -1.08 eV
- GdH3: H per Gd 3.00, formation energy per Gd -2.56 eV, formation energy per H -0.85 eV

2 GdH2 + H2 -> 2 GdH3: -0.79 ± 0.4 eV, or -0.40 per H

---

# Crystal structures of NaGdH2S2O9 (±2 kcal/mol)

a) P3_221, 171.9 Å³ per formula unit, relative energy 0.0 kcal/mol; a = 6.852 Å, c = 12.681 Å
   Na: 8 O at 2.38–2.88 Å
   Gd: 9 O at 2.39–2.48 Å
   H: 1 O at 0.96 Å
   S: 4 O at 1.46–1.48 Å
   O: 0 to 1 S at 1.46–1.48 Å, 1 Gd at 2.39–2.48 Å, 0 to 1 Na at 2.38–2.88 Å, 0 to 2 H at 0.96 Å

b) P3_121, 171.8 Å³ per formula unit, relative energy 0.0 kcal/mol; a = 6.851 Å, c = 12.682 Å
   Na: 8 O at 2.38–2.88 Å
   Gd: 9 O at 2.39–2.48 Å
   H: 1 O at 0.96 Å
   S: 4 O at 1.46–1.48 Å
   O: 0 to 1 S at 1.46–1.48 Å, 1 Gd at 2.39–2.48 Å, 0 to 1 Na at 2.38–2.88 Å, 0 to 2 H at 0.96 Å